Relaxed crystal structures (computed, ±5 kJ/mol per atom)

Rb5Nd2WN11O33
Space group P-1 (No. 2), 104 atoms in the conventional cell
Cell: a = 10.622 Å, b = 10.822 Å, c = 14.542 Å, α = 76.37 °, β = 76.58 °, γ = 87.59 °
Rb ×2 at 0.3802 0.6129 0.7615
Rb ×2 at 0.8949 0.7361 0.7710
Rb ×2 at 0.2558 0.1171 0.7479
Rb ×2 at 0.2185 0.4457 0.4696
Rb ×2 at 0.5608 0.7884 0.0268
Nd ×2 at 0.8905 0.2962 0.8828
Nd ×2 at 0.7049 0.1104 0.6358
W ×2 at 0.2143 0.8624 0.6425
N ×2 at 0.9294 0.2608 0.4859
N ×2 at 0.7325 0.0792 0.0235
N ×2 at 0.2454 0.5259 0.9981
N ×2 at 0.4647 0.7518 0.4987
N ×2 at 0.9071 0.7700 0.0053
N ×2 at 0.2371 0.1001 0.4737
N ×2 at 0.7161 0.4745 0.7759
N ×2 at 0.5261 0.2894 0.7282
N ×2 at 0.1188 0.4297 0.7298
N ×2 at 0.5663 0.8860 0.7787
N ×2 at 0.8982 0.1013 0.7581
O ×2 at 0.1047 0.2071 0.9115
O ×2 at 0.7883 0.8895 0.6080
O ×2 at 0.9968 0.6974 0.9797
O ×2 at 0.3061 0.0033 0.5010
O ×2 at 0.9672 0.0902 0.8173
O ×2 at 0.9083 0.0315 0.6999
O ×2 at 0.8358 0.4661 0.7405
O ×2 at 0.5299 0.1720 0.7673
O ×2 at 0.8344 0.5104 0.9215
O ×2 at 0.4888 0.1750 0.5823
O ×2 at 0.8346 0.8182 0.9526
O ×2 at 0.1964 0.1717 0.5272
O ×2 at 0.2638 0.6438 0.9661
O ×2 at 0.3412 0.7431 0.5244
O ×2 at 0.9975 0.6673 0.5811
O ×2 at 0.3459 0.9972 0.9166
O ×2 at 0.8735 0.2937 0.5628
O ×2 at 0.7031 0.1418 0.9461
O ×2 at 0.3025 0.4492 0.9534
O ×2 at 0.5319 0.6929 0.5519
O ×2 at 0.0679 0.3301 0.7216
O ×2 at 0.6634 0.9354 0.7941
O ×2 at 0.8135 0.1872 0.7562
O ×2 at 0.6654 0.3889 0.8486
O ×2 at 0.6179 0.3339 0.6573
O ×2 at 0.2120 0.4824 0.6675
O ×2 at 0.5145 0.7886 0.8339
O ×2 at 0.6541 0.5643 0.7404
O ×2 at 0.4354 0.3539 0.7581
O ×2 at 0.0708 0.4711 0.8041
O ×2 at 0.5269 0.9408 0.7042
O ×2 at 0.9014 0.1496 0.4801
O ×2 at 0.8414 0.0999 0.0357
Volume 790.0 Å³ per formula unit, formation energy -4358 kJ/mol

Dy3Ru4Ge13
Space group Pm-3n (No. 223), 40 atoms in the conventional cell
Cell: a = 8.928 Å
Dy ×6 at 0.5000 0.0000 0.2500
Ge ×2 at 0.0000 0.0000 0.0000
Ge ×24 at 0.3001 0.8534 0.0000
Ru ×8 at 0.2500 0.7500 0.2500
Volume 355.9 Å³ per formula unit, formation energy -922 kJ/mol
Same arrangement of atoms: Lu3Ru4Ge13, Sm3Rh4Ge13, Ho3Os4Ge13, Dy3Ir4Ge13

CuSeO5
Space group P2_12_12_1 (No. 19), 28 atoms in the conventional cell
Cell: a = 3.786 Å, b = 8.884 Å, c = 10.787 Å
Cu ×4 at 0.7350 0.0260 0.6311
Se ×4 at 0.9360 0.1205 0.3773
O ×4 at 0.5736 0.4848 0.4985
O ×4 at 0.2363 0.2601 0.3788
O ×4 at 0.4004 0.9878 0.7577
O ×4 at 0.3031 0.7202 0.3649
O ×4 at 0.5839 0.7758 0.3897
Volume 90.7 Å³ per formula unit, formation energy -350 kJ/mol